# Mixtures of solids and their lowest-energy products at 0 K (computed, machine-learned potential)

PrI3 + GeI2: no products of lower energy found
PmN + Ta: no products of lower energy found
2 AsF3 + 3 Eu ⟶ 2 As + 3 EuF2   -449 ± 5 kcal/mol
10 B2O3 + 15 Pu ⟶ 3 PuB4 + 2 Pu2O3 + 8 PuBO3   -807 ± 18 kcal/mol
Yb2Se3 + 2 La ⟶ Yb + 2 LaSe + YbSe   -84 ± 6 kcal/mol
3 PuTe2 + 4 Nd ⟶ Pu + 4 NdTe + 2 PuTe   -179 ± 11 kcal/mol

---

RuTe2 + 3 Ni -> Ru + Ni3Te2
Formation energies (kJ/mol): RuTe2 -126; Ni 0; Ru 0; Ni3Te2 -128.
ΔE = 1×(0) + 1×(-128) − 1×(-126) − 3×(0) = -2 ± 20 kJ/mol

BaCl2 + Ca: no products of lower energy found

La2O3 + CuO -> CuLa2O4
Formation energies (kJ/mol): La2O3 -1792; CuO -155; CuLa2O4 -1967.
ΔE = 1×(-1967) − 1×(-1792) − 1×(-155) = -20 ± 11 kJ/mol

CaBr2 + TlBr3: no products of lower energy found

FeBr3 + Bi -> BiBr + FeBr2
Formation energies (kJ/mol): FeBr3 -253; Bi 0; BiBr -91; FeBr2 -234.
ΔE = 1×(-91) + 1×(-234) − 1×(-253) − 1×(0) = -72 ± 10 kJ/mol

Ag2Te + GeTe: no products of lower energy found

KF + Xe: no products of lower energy found

AgI + SmI3: no products of lower energy found

HoN + TbN: no products of lower energy found

Bi2O3 + HgO: no products of lower energy found

---

ZrF4 + 2 Sr → Zr + 2 SrF2   -5.65 ± 0.14 eV
NaF + Pu: no products of lower energy found
AcCl3 + CaCl2: no products of lower energy found
10 FeBr3 + 6 Nb → 3 Fe + 7 FeBr2 + 2 Nb3Br8   -14.63 ± 0.8 eV
8 K2Se + 24 CeSe2 → Ce10Se19 + 7 Ce2Se3 + 16 KSe   -0.97 ± 1.2 eV
PuO2 + Li2O: no products of lower energy found
BeBr2 + BiBr3: no products of lower energy found
3 SiSe2 + 4 Ga → 3 Si + 2 Ga2Se3   -2.71 ± 0.5 eV
4 RuF3 + 3 Th → 4 Ru + 3 ThF4   -39.37 ± 0.4 eV
PmCl3 + YbCl3: no products of lower energy found

---

Ta2O5 + TiO2: no products of lower energy found

TmBr3 + AlBr3: no products of lower energy found

Li2Te + PdTe2: no products of lower energy found

IrTe2 + MgTe: no products of lower energy found